Relaxed crystal structures (computed, from a machine-learned potential, ±0.05 eV per atom)

Mg16Al12Sn
Space group Cm (No. 8), 58 atoms in the conventional cell
Cell: a = 10.502 Å, b = 14.724 Å, c = 9.058 Å, β = 124.15 °
Mg ×2 at 0.6583 0.0000 0.6698; neighbours 6 Al at 3.05–3.12 Å, 5 Mg at 3.07–3.42 Å, 1 Sn at 3.10 Å
Mg ×2 at 0.0003 0.0000 0.0011; neighbours 12 Al at 3.09–3.25 Å, 4 Mg at 3.10–3.18 Å
Mg ×2 at 0.0028 0.0000 0.3452; neighbours 4 Mg at 3.05–3.10 Å, 6 Al at 3.06–3.11 Å, 1 Sn at 3.37 Å
Mg ×2 at 0.6888 0.0000 0.2904; neighbours 5 Al at 2.91–3.13 Å, 7 Mg at 3.05–3.15 Å
Mg ×4 at 0.4630 0.8605 0.0017; neighbours 5 Al at 2.88–3.23 Å, 7 Mg at 3.06–3.52 Å, 1 Sn at 3.16 Å
Mg ×4 at 0.5577 0.8445 0.4004; neighbours 5 Al at 2.88–3.22 Å, 7 Mg at 3.07–3.17 Å
Mg ×4 at 0.6539 0.3400 0.6017; neighbours 5 Al at 2.86–3.25 Å, 7 Mg at 3.05–3.44 Å, 1 Sn at 3.07 Å
Mg ×4 at 0.6711 0.3240 0.9916; neighbours 6 Mg at 3.03–3.52 Å, 6 Al at 3.04–3.15 Å
Mg ×4 at 0.4850 0.8063 0.6834; neighbours 5 Al at 2.92–3.21 Å, 7 Mg at 3.03–3.42 Å, 1 Sn at 3.10 Å
Mg ×4 at 0.3016 0.2986 0.3192; neighbours 5 Al at 2.88–3.12 Å, 7 Mg at 3.06–3.20 Å
Al ×2 at 0.3684 0.0000 0.1750; neighbours 3 Al at 2.68–2.73 Å, 8 Mg at 2.91–3.25 Å
Al ×2 at 0.1763 0.0000 0.8191; neighbours 3 Al at 2.68–2.73 Å, 1 Sn at 2.89 Å, 7 Mg at 2.99–3.23 Å
Al ×4 at 0.7336 0.9079 0.0115; neighbours 3 Al at 2.71–2.74 Å, 7 Mg at 2.88–3.16 Å
Al ×4 at 0.9052 0.9063 0.6328; neighbours 3 Al at 2.69–2.76 Å, 8 Mg at 2.88–3.21 Å
Al ×4 at 0.2710 0.9050 0.3534; neighbours 3 Al at 2.67–2.80 Å, 7 Mg at 2.92–3.25 Å, 1 Sn at 2.97 Å
Al ×4 at 0.5052 0.3147 0.1892; neighbours 3 Al at 2.67–2.78 Å, 8 Mg at 2.88–3.20 Å
Al ×4 at 0.3181 0.3138 0.8185; neighbours 3 Al at 2.69–2.78 Å, 8 Mg at 2.86–3.22 Å
Sn ×2 at 0.3742 0.0000 0.6922; neighbours 3 Al at 2.89–2.97 Å, 8 Mg at 3.07–3.37 Å
Volume 579.5 Å³ per formula unit, formation energy -0.83 eV per formula unit

---

LiHf8N8O4
Space group P1 (No. 1), 21 atoms in the conventional cell
Cell: a = 5.768 Å, b = 5.792 Å, c = 9.129 Å, α = 88.80 °, β = 89.63 °, γ = 60.63 °
Li ×1 at 0.7490 0.2680 0.6626; neighbours 2 O at 1.83–2.13 Å, 2 N at 1.95 Å
Hf ×1 at 0.4157 0.9293 0.6214; neighbours 1 O at 1.98 Å, 4 N at 2.02–2.21 Å
Hf ×1 at 0.0951 0.8961 0.2527; neighbours 4 N at 2.08–2.31 Å, 2 O at 2.16–2.36 Å
Hf ×1 at 0.7366 0.6022 0.9939; neighbours 4 N at 2.07–2.29 Å, 2 O at 2.18–2.45 Å
Hf ×1 at 0.7434 0.6042 0.3483; neighbours 1 O at 2.04 Å, 5 N at 2.09–3.05 Å
Hf ×1 at 0.0893 0.5838 0.6240; neighbours 1 O at 1.98 Å, 4 N at 2.01–2.21 Å
Hf ×1 at 0.0967 0.8942 0.9055; neighbours 2 O at 2.07–2.83 Å, 5 N at 2.10–2.92 Å
Hf ×1 at 0.4149 0.2459 0.9637; neighbours 2 O at 2.06–2.22 Å, 4 N at 2.10–2.54 Å
Hf ×1 at 0.4192 0.2532 0.2723; neighbours 2 O at 2.04–2.29 Å, 4 N at 2.12–2.44 Å
N ×1 at 0.0743 0.9271 0.6735; neighbours 1 Li at 1.95 Å, 3 Hf at 2.01–2.12 Å
N ×1 at 0.4529 0.9009 0.8624; neighbours 4 Hf at 2.07–2.21 Å
N ×1 at 0.1095 0.5894 0.3825; neighbours 4 Hf at 2.08–2.21 Å
N ×1 at 0.7450 0.5830 0.5767; neighbours 1 Li at 1.96 Å, 3 Hf at 2.02–2.09 Å
N ×1 at 0.7464 0.8874 0.1354; neighbours 6 Hf at 2.14–2.92 Å
N ×1 at 0.0714 0.5527 0.8636; neighbours 4 Hf at 2.10–2.20 Å
N ×1 at 0.3777 0.9490 0.3815; neighbours 4 Hf at 2.10–2.20 Å
N ×1 at 0.3786 0.6078 0.1062; neighbours 6 Hf at 2.15–3.05 Å
O ×1 at 0.7507 0.2561 0.8961; neighbours 3 Hf at 2.06–2.18 Å, 1 Li at 2.13 Å
O ×1 at 0.4413 0.2572 0.6289; neighbours 1 Li at 1.83 Å, 2 Hf at 1.98 Å
O ×1 at 0.1197 0.2345 0.1163; neighbours 5 Hf at 2.22–2.83 Å
O ×1 at 0.7598 0.2456 0.3381; neighbours 3 Hf at 2.04–2.16 Å
Volume 265.7 Å³ per formula unit, formation energy -44.86 eV per formula unit

---

CoPb3
Space group Fm-3m (No. 225), 16 atoms in the conventional cell
Cell: a = 7.371 Å
Co ×4 at 0.5000 0.5000 0.0000; neighbours 8 Pb at 3.19 Å
Pb ×8 at 0.2500 0.2500 0.2500; neighbours 4 Co at 3.19 Å, 4 Pb at 3.19 Å
Pb ×4 at 0.0000 0.5000 0.0000; neighbours 8 Pb at 3.19 Å
Volume 100.1 Å³ per formula unit, formation energy 2.07 eV per formula unit